## Crystal structures (computed, ±0.05 eV per atom)

Na8Mg2Y2Si3S3O24
Space group P1 (No. 1), 126 atoms in the conventional cell
Cell: a = 9.119 Å, b = 9.122 Å, c = 21.473 Å, α = 90.43 °, β = 90.68 °, γ = 119.65 °
Na: neighbours 6 to 8 O at 2.14–3.05 Å
Y: neighbours 6 to 7 O at 2.08–3.18 Å
Mg: neighbours 5 to 6 O at 1.95–2.43 Å
Si: neighbours 4 O at 1.61–1.66 Å
S: neighbours 4 O at 1.45–1.49 Å
O: neighbours 0 to 1 Si at 1.61–1.66 Å, 0 to 1 Mg at 1.95–2.43 Å, 1 to 4 Na at 2.14–3.05 Å, 0 to 1 S at 1.45–1.49 Å, 0 to 1 Y at 2.08–3.18 Å
Volume 517.4 Å³ per formula unit, formation energy -109.02 eV per formula unit

MgV4O5F7
Space group P1 (No. 1), 17 atoms in the conventional cell
Cell: a = 5.051 Å, b = 5.326 Å, c = 8.862 Å, α = 106.83 °, β = 90.26 °, γ = 116.97 °
Mg ×1 at 0.0486 0.1079 0.3589
V ×1 at 0.2537 0.4654 0.7384
V ×1 at 0.5325 0.0071 0.5111
V ×1 at 0.6967 0.4847 0.2315
V ×1 at 0.9581 0.9783 0.9853
O ×1 at 0.6000 0.7713 0.9327
O ×1 at 0.6104 0.7834 0.3242
O ×1 at 0.4187 0.2568 0.6874
O ×1 at 0.4366 0.2563 0.0776
O ×1 at 0.9446 0.2734 0.5651
F ×1 at 0.0897 0.7835 0.4207
F ×1 at 0.0938 0.7638 0.8273
F ×1 at 0.0134 0.2657 0.8822
F ×1 at 0.4935 0.7429 0.6304
F ×1 at 0.4872 0.2663 0.3780
F ×1 at 0.9993 0.7829 0.1382
F ×1 at 0.9480 0.2604 0.1966
Volume 200.8 Å³ per formula unit, formation energy -48.58 eV per formula unit

Ga3NO3
Space group R-3m (No. 166), 42 atoms in the conventional cell
Cell: a = 5.823 Å, c = 14.505 Å
Ga ×9 at 0.5000 0.0000 0.0000
Ga ×3 at 0.6667 0.3333 0.8333
Ga ×6 at 0.3333 0.6667 0.8031
N ×6 at 0.0000 0.0000 0.7333
O ×18 at 0.3479 0.1739 0.9140
Volume 71.0 Å³ per formula unit, formation energy -12.39 eV per formula unit

Er2FeGa8
Space group P4/mmm (No. 123), 11 atoms in the conventional cell
Cell: a = 4.177 Å, c = 10.938 Å
Er ×2 at 0.0000 0.0000 0.6932
Ga ×4 at 0.5000 0.0000 0.8825
Ga ×2 at 0.5000 0.0000 0.5000
Ga ×2 at 0.5000 0.5000 0.6932
Fe ×1 at 0.0000 0.0000 0.0000
Volume 190.8 Å³ per formula unit, formation energy -5.66 eV per formula unit

K2MgH8C2O10
Space group P2_1/c (No. 14), 46 atoms in the conventional cell
Cell: a = 6.786 Å, b = 6.166 Å, c = 12.144 Å, β = 113.77 °
K ×4 at 0.2287 0.8553 0.8171
Mg ×2 at 0.0000 0.5000 0.0000
H ×4 at 0.6929 0.1803 0.9215
H ×4 at 0.2112 0.2017 0.9795
H ×4 at 0.5724 0.3996 0.8891
H ×4 at 0.1942 0.3409 0.8639
C ×4 at 0.7412 0.8507 0.8216
O ×4 at 0.7066 0.3342 0.9457
O ×4 at 0.6579 0.9154 0.8945
O ×4 at 0.1097 0.2804 0.9071
O ×4 at 0.8782 0.6947 0.8514
O ×4 at 0.3121 0.4438 0.7808
Volume 232.6 Å³ per formula unit, formation energy -37.40 eV per formula unit

LiNi2P3O12
Space group C2/c (No. 15), 72 atoms in the conventional cell
Cell: a = 11.431 Å, b = 11.866 Å, c = 5.985 Å, β = 111.83 °
Li ×4 at 0.0000 0.5000 0.5000
Ni ×8 at 0.2799 0.3366 0.8614
P ×4 at 0.0000 0.7274 0.2500
P ×8 at 0.7527 0.5924 0.6368
O ×8 at 0.6849 0.6658 0.4120
O ×8 at 0.8997 0.3522 0.7803
O ×8 at 0.6685 0.5129 0.1123
O ×8 at 0.1144 0.5650 0.8065
O ×8 at 0.9498 0.2007 0.5178
O ×8 at 0.2631 0.3244 0.1644
Volume 188.4 Å³ per formula unit, formation energy -31.35 eV per formula unit